## Crystal structures (computed, ±5 kJ/mol per atom)

### Mn17Nb31N48
Space group P312 (No. 149), 96 atoms in the conventional cell
Cell: a = 5.247 Å, c = 42.161 Å
Mn ×1 at 0.6667 0.3333 0.0000; neighbours 6 N at 2.20 Å
Mn ×2 at 0.6667 0.3333 0.2494; neighbours 6 N at 2.20 Å
Mn ×2 at 0.6667 0.3333 0.8753; neighbours 6 N at 2.20 Å
Mn ×1 at 0.0000 0.0000 0.0000; neighbours 6 N at 2.20 Å
Mn ×2 at 0.0000 0.0000 0.2492; neighbours 6 N at 2.19 Å
Mn ×2 at 0.0000 0.0000 0.3747; neighbours 6 N at 2.22 Å
Mn ×2 at 0.6667 0.3333 0.3746; neighbours 6 N at 2.22–2.24 Å
Mn ×2 at 0.3333 0.6667 0.8752; neighbours 6 N at 2.19 Å
Mn ×1 at 0.6667 0.3333 0.5000; neighbours 6 N at 2.17 Å
Mn ×2 at 0.3333 0.6667 0.3745; neighbours 6 N at 2.20–2.23 Å
Nb ×6 at 0.6668 0.0020 0.0624; neighbours 6 N at 2.18–2.23 Å
Nb ×6 at 0.6708 0.0041 0.3120; neighbours 6 N at 2.16–2.21 Å
Nb ×6 at 0.6666 0.0013 0.5620; neighbours 6 N at 2.17–2.20 Å
Nb ×6 at 0.6659 0.0015 0.8128; neighbours 6 N at 2.17–2.23 Å
Nb ×2 at 0.0000 0.0000 0.8744; neighbours 6 N at 2.13–2.17 Å
Nb ×1 at 0.0000 0.0000 0.5000; neighbours 6 N at 2.16 Å
Nb ×1 at 0.3333 0.6667 0.0000; neighbours 6 N at 2.15 Å
Nb ×2 at 0.3333 0.6667 0.2520; neighbours 6 N at 2.09–2.20 Å
Nb ×1 at 0.3333 0.6667 0.5000; neighbours 6 N at 2.16 Å
N ×6 at 0.6746 0.9990 0.9061; neighbours 4 Nb at 2.17–2.23 Å, 2 Mn at 2.19 Å
N ×6 at 0.6665 0.9980 0.4076; neighbours 3 Nb at 2.17 Å, 3 Mn at 2.23 Å
N ×6 at 0.6735 0.9994 0.1558; neighbours 4 Nb at 2.13–2.22 Å, 2 Mn at 2.20 Å
N ×6 at 0.6578 0.9900 0.2186; neighbours 4 Nb at 2.17–2.23 Å, 2 Mn at 2.19 Å
N ×6 at 0.6593 0.9918 0.9691; neighbours 4 Nb at 2.15–2.22 Å, 2 Mn at 2.20 Å
N ×6 at 0.6667 0.9991 0.4697; neighbours 5 Nb at 2.16–2.20 Å, 1 Mn at 2.17 Å
N ×6 at 0.6647 0.9981 0.6576; neighbours 3 Nb at 2.16 Å, 3 Mn at 2.20–2.22 Å
N ×6 at 0.6606 0.9940 0.7197; neighbours 4 Nb at 2.09–2.21 Å, 2 Mn at 2.20 Å
Volume 1005.1 Å³ per formula unit, formation energy -8831 kJ/mol

### Ni5MnN4
Space group Pmmn (No. 59), 20 atoms in the conventional cell, origin choice 2
Cell: a = 5.830 Å, b = 8.221 Å, c = 4.196 Å
Mn ×2 at 0.2500 0.7500 0.7849; neighbours 4 N at 1.77–1.84 Å
Ni ×8 at 0.5383 0.5877 0.2228; neighbours 3 N at 1.82–1.94 Å
Ni ×2 at 0.7500 0.7500 0.7144; neighbours 2 N at 1.83 Å
N ×4 at 0.0244 0.7500 0.5038; neighbours 1 Mn at 1.77 Å, 3 Ni at 1.82 Å
N ×4 at 0.7500 0.4455 0.9999; neighbours 1 Mn at 1.84 Å, 4 Ni at 1.94 Å
Volume 100.6 Å³ per formula unit, formation energy 165 kJ/mol

### Ni2MnN2
Space group Pbam (No. 55), 20 atoms in the conventional cell
Cell: a = 5.059 Å, b = 13.633 Å, c = 2.897 Å
Mn ×4 at 0.0334 0.2098 0.5000; neighbours 3 N at 1.84–1.93 Å, 1 Ni at 2.49 Å, 2 Mn at 2.76 Å
Ni ×4 at 0.7789 0.9592 0.5000; neighbours 3 N at 1.84–1.96 Å, 1 Mn at 2.49 Å
Ni ×4 at 0.3719 0.8757 0.0000; neighbours 4 N at 1.92–1.94 Å
N ×4 at 0.8939 0.3375 0.5000; neighbours 3 Ni at 1.88–1.94 Å, 2 Mn at 1.88–1.93 Å
N ×4 at 0.8588 0.0910 0.5000; neighbours 4 Ni at 1.84–1.96 Å, 1 Mn at 1.84 Å
Volume 50.0 Å³ per formula unit, formation energy 10 kJ/mol

### NiMn10N8
Space group C2/m (No. 12), 38 atoms in the conventional cell
Cell: a = 14.754 Å, b = 4.062 Å, c = 6.536 Å, β = 105.90 °
Mn ×4 at 0.2252 0.0000 0.1401; neighbours 3 N at 1.98–2.09 Å
Mn ×4 at 0.0435 0.0000 0.2319; neighbours 5 N at 2.03–2.18 Å
Mn ×4 at 0.3198 0.0000 0.5862; neighbours 5 N at 1.99–2.09 Å
Mn ×4 at 0.4076 0.0000 0.0444; neighbours 5 N at 2.00–2.10 Å
Mn ×4 at 0.1386 0.0000 0.6862; neighbours 4 N at 1.99–2.03 Å
Ni ×2 at 0.5000 0.0000 0.5000; neighbours 4 N at 2.06–2.11 Å
N ×4 at 0.0950 0.0000 0.9488; neighbours 6 Mn at 1.98–2.18 Å
N ×4 at 0.1803 0.0000 0.4171; neighbours 6 Mn at 2.02–2.09 Å
N ×4 at 0.3606 0.0000 0.3038; neighbours 5 Mn at 1.99–2.09 Å, 1 Ni at 2.11 Å
N ×4 at 0.4521 0.0000 0.7685; neighbours 5 Mn at 1.99–2.10 Å, 1 Ni at 2.06 Å
Volume 188.3 Å³ per formula unit, formation energy -559 kJ/mol

### NiMn2N2
Space group Cmmm (No. 65), 10 atoms in the conventional cell
Cell: a = 5.625 Å, b = 7.674 Å, c = 2.772 Å
Mn ×4 at 0.2500 0.2500 0.0000; neighbours 4 N at 1.98 Å, 4 Mn at 2.77–2.81 Å
Ni ×2 at 0.0000 0.5000 0.5000; neighbours 2 N at 1.87 Å
N ×4 at 0.0000 0.2568 0.5000; neighbours 1 Ni at 1.87 Å, 4 Mn at 1.98 Å
Volume 59.8 Å³ per formula unit, formation energy -82 kJ/mol

### Ni9Mn2N8
Space group C2/m (No. 12), 38 atoms in the conventional cell
Cell: a = 15.213 Å, b = 4.097 Å, c = 5.857 Å, β = 106.03 °
Mn ×4 at 0.1828 0.0000 0.2118; neighbours 3 N at 1.76–1.79 Å, 4 Ni at 2.49–2.56 Å
Ni ×2 at 0.5000 0.0000 0.5000; neighbours 2 N at 1.79 Å
Ni ×4 at 0.0242 0.0000 0.2741; neighbours 4 N at 1.92–2.08 Å, 1 Mn at 2.54 Å
Ni ×4 at 0.3419 0.0000 0.5238; neighbours 4 N at 1.96–2.05 Å
Ni ×4 at 0.3980 0.0000 0.0119; neighbours 5 N at 1.96–2.18 Å, 2 Mn at 2.56 Å
Ni ×4 at 0.2102 0.0000 0.8113; neighbours 5 N at 1.92–2.12 Å, 1 Mn at 2.49 Å
N ×4 at 0.0972 0.0000 0.9383; neighbours 1 Mn at 1.76 Å, 4 Ni at 1.92–2.07 Å
N ×4 at 0.1488 0.0000 0.4773; neighbours 1 Mn at 1.77 Å, 4 Ni at 1.92–2.05 Å
N ×4 at 0.2945 0.0000 0.1673; neighbours 1 Mn at 1.79 Å, 5 Ni at 2.01–2.12 Å
N ×4 at 0.4612 0.0000 0.7626; neighbours 6 Ni at 1.79–2.18 Å
Volume 175.4 Å³ per formula unit, formation energy 552 kJ/mol